Relaxed crystal structures (calculated, ±0.05 eV per atom)

### Mo3InTe3
Space group P6_3/m (No. 176), 14 atoms in the conventional cell
Cell: a = 9.337 Å, c = 4.574 Å
In ×2 at 0.3333 0.6667 0.7500; neighbours 6 Te at 3.47 Å
Te ×6 at 0.3759 0.0656 0.7500; neighbours 4 Mo at 2.81–2.86 Å, 2 In at 3.47 Å
Mo ×6 at 0.0307 0.8537 0.7500; neighbours 8 Mo at 2.65–3.82 Å, 4 Te at 2.81–2.86 Å
Volume 172.7 Å³ per formula unit, formation energy -1.93 eV per formula unit

### InN
Space group P6_3mc (No. 186), 4 atoms in the conventional cell
Cell: a = 3.525 Å, c = 5.686 Å
In ×2 at 0.6667 0.3333 0.5003; neighbours 4 N at 2.15 Å
N ×2 at 0.6667 0.3333 0.8797; neighbours 4 In at 2.15 Å
Volume 30.6 Å³ per formula unit

### InN3
Space group P1 (No. 1), 4 atoms in the conventional cell
Cell: a = 3.535 Å, b = 3.545 Å, c = 7.490 Å, α = 84.43 °, β = 89.49 °, γ = 60.10 °
In ×1 at 0.0178 0.4687 0.5012; neighbours 3 N at 2.04 Å
N ×1 at 0.8748 0.7523 0.0612; neighbours 1 N at 1.10 Å
N ×1 at 0.3503 0.8036 0.5012; neighbours 3 In at 2.04 Å
N ×1 at 0.7571 0.9753 0.9365; neighbours 1 N at 1.10 Å
Volume 80.9 Å³ per formula unit, formation energy 0.99 eV per formula unit

### NaInN
Space group P6_3mc (No. 186), 6 atoms in the conventional cell
Cell: a = 3.445 Å, c = 10.765 Å
Na ×2 at 0.6667 0.3333 0.7384; neighbours 3 N at 2.52 Å
In ×2 at 0.0000 0.0000 0.5115; neighbours 3 N at 2.18 Å
N ×2 at 0.3333 0.6667 0.5948; neighbours 3 In at 2.18 Å, 3 Na at 2.52 Å
Volume 55.3 Å³ per formula unit, formation energy 0.38 eV per formula unit

### Na3InN2
Space group Ia-3 (No. 206), 96 atoms in the conventional cell
Cell: a = 11.157 Å
Na ×48 at 0.3763 0.4026 0.8583; neighbours 4 N at 2.43–2.60 Å
In ×16 at 0.6363 0.3637 0.8637; neighbours 4 N at 2.20–2.26 Å
N ×8 at 0.7500 0.2500 0.7500; neighbours 2 In at 2.20 Å, 6 Na at 2.52 Å
N ×24 at 0.2500 0.9618 0.5000; neighbours 2 In at 2.26 Å, 6 Na at 2.43–2.60 Å
Volume 86.8 Å³ per formula unit, formation energy 0.26 eV per formula unit

### NiIn2N2
Space group Pmmn (No. 59), 10 atoms in the conventional cell, origin choice 2
Cell: a = 3.243 Å, b = 11.938 Å, c = 3.260 Å
In ×4 at 0.2500 0.6026 0.2489; neighbours 5 N at 2.28–2.33 Å
Ni ×2 at 0.2500 0.2500 0.1952; neighbours 2 N at 1.92 Å
N ×4 at 0.2500 0.0903 0.2620; neighbours 1 Ni at 1.92 Å, 5 In at 2.28–2.33 Å
Volume 63.1 Å³ per formula unit, formation energy 1.23 eV per formula unit

### In3NO3
Space group R-3m (No. 166), 42 atoms in the conventional cell
Cell: a = 6.394 Å, c = 15.928 Å
In ×9 at 0.8333 0.6667 0.6667; neighbours 2 N at 2.13 Å, 4 O at 2.25 Å
In ×6 at 0.3333 0.6667 0.5312; neighbours 1 N at 2.09 Å, 3 O at 2.10 Å
In ×3 at 0.0000 0.0000 0.5000; neighbours 6 O at 2.18 Å
N ×6 at 0.3333 0.6667 0.4002; neighbours 4 In at 2.09–2.13 Å
O ×18 at 0.8423 0.1577 0.4184; neighbours 4 In at 2.10–2.25 Å
Volume 94.0 Å³ per formula unit, formation energy -9.39 eV per formula unit

### InNS2O8
Space group P1 (No. 1), 12 atoms in the conventional cell
Cell: a = 4.945 Å, b = 5.107 Å, c = 7.529 Å, α = 81.95 °, β = 84.40 °, γ = 63.74 °
In ×1 at 0.9956 0.0254 0.9778; neighbours 6 O at 2.07–2.21 Å
S ×1 at 0.3561 0.4089 0.7871; neighbours 4 O at 1.42–1.50 Å
S ×1 at 0.6039 0.6227 0.2040; neighbours 4 O at 1.44–1.60 Å
N ×1 at 0.6375 0.8428 0.4708; neighbours 1 O at 1.35 Å
O ×1 at 0.7033 0.3204 0.1739; neighbours 1 S at 1.44 Å, 1 In at 2.20 Å
O ×1 at 0.7553 0.7701 0.0889; neighbours 1 S at 1.44 Å, 1 In at 2.16 Å
O ×1 at 0.6879 0.2195 0.7774; neighbours 1 S at 1.49 Å, 1 In at 2.07 Å
O ×1 at 0.2791 0.7908 0.2111; neighbours 1 S at 1.45 Å, 1 In at 2.21 Å
O ×1 at 0.2277 0.2826 0.9453; neighbours 1 S at 1.50 Å, 1 In at 2.07 Å
O ×1 at 0.3215 0.6963 0.8362; neighbours 1 S at 1.50 Å, 1 In at 2.08 Å
O ×1 at 0.2216 0.4344 0.6239; neighbours 1 S at 1.42 Å
O ×1 at 0.7105 0.5861 0.4035; neighbours 1 N at 1.35 Å, 1 S at 1.60 Å
Volume 168.7 Å³ per formula unit, formation energy -13.01 eV per formula unit